## Relaxed crystal structure (calculated, ±5 kJ/mol per atom)

CeCu2Sn2
Space group P4/nmm (No. 129), 10 atoms in the conventional cell, origin choice 2
Cell: a = 4.418 Å, c = 10.556 Å
Ce ×2 at 0.7500 0.7500 0.2395; neighbours 9 Sn at 3.34–3.86 Å, 9 Cu at 3.36–4.19 Å, 4 Ce at 4.42 Å
Cu ×2 at 0.7500 0.2500 0.0000; neighbours 4 Sn at 2.58 Å, 4 Cu at 3.12 Å, 4 Ce at 3.36 Å
Cu ×2 at 0.7500 0.7500 0.6364; neighbours 5 Sn at 2.50–2.64 Å, 5 Ce at 3.39–4.19 Å
Sn ×2 at 0.7500 0.2500 0.5000; neighbours 4 Cu at 2.64 Å, 4 Sn at 3.12 Å, 4 Ce at 3.53 Å
Sn ×2 at 0.7500 0.7500 0.8737; neighbours 5 Cu at 2.50–2.58 Å, 5 Ce at 3.34–3.86 Å
Volume 103.0 Å³ per formula unit, formation energy -268 kJ/mol

* * *

## Relaxed crystal structures (±0.05 eV/atom)

### CeCu4Sn
Space group P2_1 (No. 4), 24 atoms in the conventional cell
Cell: a = 4.816 Å, b = 7.947 Å, c = 11.044 Å, β = 101.03 °
Ce ×2 at 0.9121 0.4952 0.3991
Ce ×2 at 0.3181 1.0000 0.1523
Cu ×2 at 0.8603 0.1825 0.2449
Cu ×2 at 0.4578 0.8858 0.8948
Cu ×2 at 0.3452 0.6148 0.2243
Cu ×2 at 0.3673 0.3207 0.3056
Cu ×2 at 0.6141 0.0886 0.4083
Cu ×2 at 0.9040 0.8776 0.3192
Cu ×2 at 0.9556 0.8865 0.8942
Cu ×2 at 0.2467 0.6414 0.9953
Sn ×2 at 0.5544 0.2908 0.5751
Sn ×2 at 0.7952 0.7161 0.1035
Volume 103.7 Å³ per formula unit, formation energy -0.267 eV/atom

---

### Ce5CuSn3
Space group P6_3/mcm (No. 193), 18 atoms in the conventional cell
Cell: a = 9.488 Å, c = 6.722 Å
Ce ×6 at 0.7349 0.7349 0.7500
Ce ×4 at 0.6667 0.3333 0.0000
Cu ×2 at 0.0000 0.0000 0.0000
Sn ×6 at 0.3828 0.3828 0.7500
Volume 262.0 Å³ per formula unit, formation energy -0.717 eV/atom

---

### Ce3Cu4Sn4
Space group Immm (No. 71), 22 atoms in the conventional cell
Cell: a = 4.571 Å, b = 6.984 Å, c = 14.953 Å
Ce ×4 at 0.0000 0.5000 0.6337
Ce ×2 at 0.5000 0.5000 0.0000
Cu ×8 at 0.0000 0.6832 0.8325
Sn ×4 at 0.0000 0.0000 0.7160
Sn ×4 at 0.5000 0.6991 0.5000
Volume 238.7 Å³ per formula unit, formation energy -0.657 eV/atom

---

### CeYCu4
Space group Imm2 (No. 44), 12 atoms in the conventional cell
Cell: a = 4.349 Å, b = 6.874 Å, c = 7.327 Å
Ce ×2 at 0.0000 0.5000 0.4570
Y ×2 at 0.5000 0.5000 0.0393
Cu ×4 at 0.0000 0.3033 0.8355
Cu ×4 at 0.0000 0.1997 0.1664
Volume 109.5 Å³ per formula unit, formation energy -0.211 eV/atom